## Relaxed crystal structure (computed, machine-learned potential, ±0.03 eV per atom)

FeV2S4
Space group P1 (No. 1), 28 atoms in the conventional cell
Cell: a = 6.468 Å, b = 6.662 Å, c = 11.401 Å, α = 88.26 °, β = 89.67 °, γ = 61.10 °
V ×1; neighbours 6 S at 2.39–2.45 Å
V ×1; neighbours 6 S at 2.30–2.50 Å, 2 V at 2.78–2.87 Å
V ×1; neighbours 6 S at 2.30–2.52 Å, 2 V at 2.78–2.82 Å
V ×1; neighbours 6 S at 2.30–2.51 Å, 1 V at 2.82 Å
V ×1; neighbours 6 S at 2.30–2.51 Å, 1 V at 2.83 Å
V ×1; neighbours 6 S at 2.30–2.51 Å, 2 V at 2.78–2.83 Å
V ×1; neighbours 6 S at 2.30–2.51 Å, 2 V at 2.78–2.85 Å
V ×1; neighbours 6 S at 2.31–2.50 Å, 2 V at 2.85–2.87 Å
Fe ×1; neighbours 6 S at 2.36–2.49 Å
Fe ×1; neighbours 6 S at 2.38–2.44 Å
Fe ×1; neighbours 6 S at 2.36–2.48 Å
Fe ×1; neighbours 6 S at 2.30–2.57 Å
S ×1; neighbours 2 Fe at 2.38–2.54 Å, 3 V at 2.42–2.51 Å
S ×1; neighbours 3 V at 2.30–2.32 Å, 1 Fe at 2.38 Å
S ×1; neighbours 2 Fe at 2.43–2.46 Å, 3 V at 2.44–2.50 Å
S ×1; neighbours 3 V at 2.30–2.32 Å, 1 Fe at 2.38 Å
S ×1; neighbours 2 V at 2.30 Å, 2 Fe at 2.31–2.36 Å
S ×1; neighbours 2 Fe at 2.44–2.48 Å, 3 V at 2.45–2.51 Å
S ×1; neighbours 2 Fe at 2.41–2.57 Å, 3 V at 2.42–2.46 Å
S ×1; neighbours 1 Fe at 2.30 Å, 3 V at 2.34–2.40 Å
S ×1; neighbours 3 V at 2.31–2.39 Å, 1 Fe at 2.32 Å
S ×1; neighbours 2 Fe at 2.38–2.52 Å, 3 V at 2.42–2.51 Å
S ×1; neighbours 2 Fe at 2.42–2.49 Å, 3 V at 2.48–2.51 Å
S ×1; neighbours 3 V at 2.30–2.32 Å, 1 Fe at 2.38 Å
S ×1; neighbours 3 V at 2.30–2.32 Å, 1 Fe at 2.36 Å
S ×1; neighbours 3 V at 2.43–2.50 Å, 2 Fe at 2.44–2.48 Å
S ×1; neighbours 3 V at 2.32 Å, 1 Fe at 2.39 Å
S ×1; neighbours 1 Fe at 2.42 Å, 4 V at 2.45–2.52 Å
Volume 107.5 Å³ per formula unit, formation energy -6.63 eV per formula unit